# Crystal structures of Mg2PrY (computed, ±3 kJ/mol)

A) Fm-3m, 112.2 Å³ per formula unit, energy above the lowest 0.0 kJ/mol; a = 7.655 Å
   Pr (0.500, 0.500, 0.500): 8 Mg at 3.31 Å, 6 Y at 3.83 Å
   Y (0.500, 0.500, 0.000): 8 Mg at 3.31 Å, 6 Pr at 3.83 Å
   Mg (0.250, 0.750, 0.250): 4 Y at 3.31 Å, 4 Pr at 3.31 Å

B) P4/mmm, 112.0 Å³ per formula unit, energy above the lowest 0.8 kJ/mol; a = 3.809 Å, c = 7.722 Å
   Pr (0.000, 0.000, 0.500): 8 Mg at 3.36 Å, 4 Pr at 3.81 Å, 2 Y at 3.86 Å
   Y (0.000, 0.000, 0.000): 8 Mg at 3.27 Å, 4 Y at 3.81 Å, 2 Pr at 3.86 Å
   Mg (0.500, 0.500, 0.241): 4 Y at 3.27 Å, 4 Pr at 3.36 Å

* * *

# Relaxed crystal structures (±5 kJ/mol per atom)

KPrYNbO6
Space group F-43m (No. 216), 40 atoms in the conventional cell
Cell: a = 8.263 Å
K ×4; neighbours 12 O at 2.92 Å
Pr ×4; neighbours 12 O at 2.92 Å
Y ×4; neighbours 6 O at 2.17 Å
Nb ×4; neighbours 6 O at 1.96 Å
O ×24; neighbours 1 Nb at 1.96 Å, 1 Y at 2.17 Å, 2 Pr at 2.92 Å, 2 K at 2.92 Å
Volume 141.0 Å³ per formula unit, formation energy -3009 kJ/mol

Mg2PtCd
Space group Fm-3m (No. 225), 16 atoms in the conventional cell
Cell: a = 6.503 Å
Mg ×8; neighbours 4 Pt at 2.82 Å, 4 Cd at 2.82 Å, 6 Mg at 3.25 Å
Cd ×4; neighbours 8 Mg at 2.82 Å, 6 Pt at 3.25 Å
Pt ×4; neighbours 8 Mg at 2.82 Å, 6 Cd at 3.25 Å
Volume 68.7 Å³ per formula unit, formation energy -177 kJ/mol

Sr10Cu5Bi10O29
Space group P1 (No. 1), 108 atoms in the conventional cell
Cell: a = 5.383 Å, b = 13.685 Å, c = 24.655 Å, α = 82.32 °, β = 83.75 °, γ = 78.67 °
Sr: neighbours 7 to 9 O at 2.44–3.25 Å
Cu: neighbours 4 O at 1.88–1.92 Å
Bi: neighbours 1 to 4 O at 2.00–2.86 Å
O: neighbours 0 to 3 Bi at 2.00–2.86 Å, 1 to 4 Sr at 2.44–3.25 Å, 0 to 2 Cu at 1.88–1.92 Å
Volume 879.2 Å³ per formula unit, formation energy -9601 kJ/mol

YReN3
Space group P-1 (No. 2), 20 atoms in the conventional cell
Cell: a = 6.085 Å, b = 7.015 Å, c = 7.220 Å, α = 82.87 °, β = 73.71 °, γ = 76.94 °
Y ×2; neighbours 6 N at 2.23–2.42 Å
Y ×2; neighbours 7 N at 2.35–2.71 Å
Re ×2; neighbours 4 N at 1.75–1.97 Å
Re ×2; neighbours 4 N at 1.81–1.87 Å
N ×2; neighbours 2 Re at 1.84–1.92 Å, 1 Y at 2.45 Å
N ×2; neighbours 1 Re at 1.75 Å, 2 Y at 2.28–2.48 Å
N ×2; neighbours 2 Re at 1.87–1.97 Å, 2 Y at 2.63–2.71 Å
N ×2; neighbours 1 Re at 1.83 Å, 2 Y at 2.23–2.35 Å
N ×2; neighbours 1 Re at 1.81 Å, 3 Y at 2.36–2.42 Å
N ×2; neighbours 1 Re at 1.81 Å, 3 Y at 2.36–2.49 Å
Volume 71.9 Å³ per formula unit, formation energy -281 kJ/mol

Cu4SnS4
Space group Pnma (No. 62), 36 atoms in the conventional cell
Cell: a = 13.484 Å, b = 7.566 Å, c = 6.413 Å
Cu ×4; neighbours 3 S at 2.27–2.30 Å
Cu ×8; neighbours 4 S at 2.27–2.40 Å
Cu ×4; neighbours 4 S at 2.26–2.50 Å
Sn ×4; neighbours 4 S at 2.41–2.42 Å
S ×4; neighbours 4 Cu at 2.27–2.40 Å, 1 Sn at 2.42 Å
S ×8; neighbours 4 Cu at 2.30–2.50 Å, 1 Sn at 2.42 Å
S ×4; neighbours 3 Cu at 2.26 Å, 1 Sn at 2.41 Å
Volume 163.6 Å³ per formula unit, formation energy -340 kJ/mol

RuO4
Space group C2/c (No. 15), 20 atoms in the conventional cell
Cell: a = 9.200 Å, b = 4.318 Å, c = 8.347 Å, β = 116.63 °
Ru ×4; neighbours 4 O at 1.69 Å
O ×8; neighbours 1 Ru at 1.69 Å
O ×8; neighbours 1 Ru at 1.69 Å
Volume 74.1 Å³ per formula unit, formation energy -244 kJ/mol

PbNb2O6
Space group P1 (No. 1), 45 atoms in the conventional cell
Cell: a = 3.895 Å, b = 12.688 Å, c = 12.723 Å, α = 88.69 °, β = 89.57 °, γ = 89.55 °
Nb ×1; neighbours 6 O at 1.82–2.32 Å
Nb ×1; neighbours 6 O at 1.82–2.26 Å
Nb ×1; neighbours 6 O at 1.82–2.22 Å
Nb ×1; neighbours 6 O at 1.80–2.27 Å
Nb ×1; neighbours 6 O at 1.83–2.23 Å
Nb ×1; neighbours 6 O at 1.81–2.37 Å
Nb ×1; neighbours 6 O at 1.82–2.09 Å
Nb ×1; neighbours 6 O at 1.78–2.22 Å
Nb ×1; neighbours 6 O at 1.85–2.21 Å
Nb ×1; neighbours 6 O at 1.84–2.13 Å
Pb ×1; neighbours 8 O at 2.41–3.09 Å
Pb ×1; neighbours 8 O at 2.42–3.01 Å
Pb ×1; neighbours 6 O at 2.35–2.93 Å
Pb ×1; neighbours 6 O at 2.34–2.99 Å
Pb ×1; neighbours 10 O at 2.39–3.04 Å
O ×1; neighbours 2 Nb at 1.87–2.07 Å, 1 Pb at 2.65 Å
O ×1; neighbours 2 Nb at 1.99 Å, 1 Pb at 2.39 Å
O ×1; neighbours 2 Nb at 1.87–2.02 Å
O ×1; neighbours 2 Nb at 1.91–2.04 Å, 1 Pb at 2.49 Å
O ×1; neighbours 2 Nb at 1.94–2.02 Å, 2 Pb at 2.53–2.88 Å
O ×1; neighbours 2 Nb at 1.78–2.23 Å
O ×1; neighbours 2 Nb at 1.85–2.37 Å, 2 Pb at 2.60–2.68 Å
O ×1; neighbours 2 Nb at 1.85–1.96 Å
O ×1; neighbours 2 Nb at 1.94–2.15 Å, 2 Pb at 2.50–2.56 Å
O ×1; neighbours 2 Nb at 1.90–2.22 Å, 2 Pb at 2.41–2.68 Å
O ×1; neighbours 2 Nb at 1.90–2.10 Å, 2 Pb at 2.49–2.77 Å
O ×1; neighbours 2 Nb at 1.99–2.01 Å, 1 Pb at 2.38 Å
O ×1; neighbours 2 Nb at 1.98 Å, 2 Pb at 2.65–2.76 Å
O ×1; neighbours 2 Nb at 1.82–2.09 Å
O ×1; neighbours 2 Nb at 1.84–1.99 Å
O ×1; neighbours 2 Nb at 1.85–1.96 Å
O ×1; neighbours 2 Nb at 1.82–2.07 Å
O ×1; neighbours 2 Nb at 1.80–2.09 Å
O ×1; neighbours 2 Nb at 1.96–2.02 Å, 2 Pb at 2.47–2.81 Å
O ×1; neighbours 2 Nb at 1.98–2.21 Å, 3 Pb at 2.42–3.04 Å
O ×1; neighbours 2 Nb at 1.82–2.16 Å, 2 Pb at 2.99 Å
O ×1; neighbours 2 Nb at 1.82–2.27 Å, 2 Pb at 2.88–2.92 Å
O ×1; neighbours 2 Nb at 2.04–2.22 Å, 2 Pb at 2.34 Å
O ×1; neighbours 2 Nb at 1.81–2.32 Å, 2 Pb at 2.81–3.09 Å
O ×1; neighbours 2 Nb at 1.83–2.26 Å, 2 Pb at 2.74–3.01 Å
O ×1; neighbours 2 Nb at 1.86–2.09 Å, 1 Pb at 2.74 Å
O ×1; neighbours 2 Nb at 1.89–2.05 Å, 1 Pb at 2.59 Å
O ×1; neighbours 2 Nb at 2.02–2.13 Å, 2 Pb at 2.35–2.39 Å
O ×1; neighbours 2 Nb at 1.85–2.11 Å, 2 Pb at 2.90–2.93 Å
O ×1; neighbours 2 Nb at 1.97–2.00 Å, 1 Pb at 2.39 Å
Volume 125.7 Å³ per formula unit, formation energy -2178 kJ/mol

Ce4In5S13
Space group Pbam (No. 55), 44 atoms in the conventional cell
Cell: a = 11.901 Å, b = 21.297 Å, c = 3.940 Å
Ce ×4; neighbours 8 S at 2.88–3.57 Å
Ce ×4; neighbours 8 S at 2.84–3.14 Å
In ×4; neighbours 5 S at 2.46–3.22 Å
In ×4; neighbours 6 S at 2.55–2.71 Å
In ×2; neighbours 6 S at 2.47–2.75 Å
S ×4; neighbours 2 In at 2.46 Å, 2 Ce at 3.01 Å
S ×4; neighbours 4 Ce at 2.84–2.88 Å, 1 In at 3.22 Å
S ×4; neighbours 3 In at 2.48–2.75 Å, 2 Ce at 3.14 Å
S ×4; neighbours 2 In at 2.48–2.55 Å, 2 Ce at 2.88 Å
S ×2; neighbours 4 In at 2.71 Å, 2 Ce at 3.57 Å
S ×4; neighbours 3 In at 2.47–2.59 Å, 1 Ce at 2.94 Å
S ×4; neighbours 1 In at 2.64 Å, 4 Ce at 2.93–2.95 Å
Volume 499.4 Å³ per formula unit, formation energy -3197 kJ/mol

* * *

# Relaxed crystal structures (±1.2 kcal/mol per atom)

### PrYSi2O7
Space group P2_1/c (No. 14), 44 atoms in the conventional cell
Cell: a = 5.355 Å, b = 8.497 Å, c = 13.778 Å, β = 112.23 °
Pr ×4 at 0.0164 0.3018 0.2715; neighbours 8 O at 2.34–2.89 Å
Y ×4 at 0.3250 0.1011 0.0906; neighbours 8 O at 2.19–2.62 Å
Si ×4 at 0.2413 0.7485 0.5201; neighbours 4 O at 1.60–1.66 Å
Si ×4 at 0.4552 0.0062 0.6806; neighbours 4 O at 1.60–1.63 Å
O ×4 at 0.2892 0.9235 0.5692; neighbours 2 Si at 1.61 Å
O ×4 at 0.5208 0.6558 0.5404; neighbours 1 Si at 1.62 Å, 2 Y at 2.30–2.62 Å, 1 Pr at 2.85 Å
O ×4 at 0.0817 0.6348 0.5756; neighbours 1 Si at 1.66 Å, 2 Y at 2.36–2.51 Å, 1 Pr at 2.42 Å
O ×4 at 0.0290 0.7534 0.4015; neighbours 1 Si at 1.60 Å, 1 Y at 2.33 Å, 1 Pr at 2.34 Å
O ×4 at 0.2928 0.9862 0.7590; neighbours 1 Si at 1.63 Å, 2 Pr at 2.38–2.89 Å, 1 Y at 2.41 Å
O ×4 at 0.7459 0.9245 0.7421; neighbours 1 Si at 1.62 Å, 2 Pr at 2.35–2.69 Å, 1 Y at 2.48 Å
O ×4 at 0.5340 0.1854 0.6688; neighbours 1 Si at 1.60 Å, 1 Y at 2.19 Å, 1 Pr at 2.43 Å
Volume 145.1 Å³ per formula unit, formation energy −914 kcal/mol

### Sr3Ca
Space group Pm-3m (No. 221), 4 atoms in the conventional cell
Cell: a = 5.901 Å
Sr ×3 at 0.5000 0.0000 0.0000; neighbours 4 Ca at 4.17 Å, 8 Sr at 4.17 Å
Ca ×1 at 0.5000 0.5000 0.5000; neighbours 12 Sr at 4.17 Å
Volume 205.5 Å³ per formula unit, formation energy 1 kcal/mol
Same arrangement of atoms: PdHg3, MnPt3, InGa3, MgNb3

### Na3FeO4
Space group C2/m (No. 12), 64 atoms in the conventional cell
Cell: a = 10.676 Å, b = 12.509 Å, c = 5.607 Å, β = 109.70 °
Na ×8 at 0.7599 0.8784 0.4824; neighbours 6 O at 2.22–2.72 Å
Na ×4 at 0.7500 0.2500 0.0000; neighbours 6 O at 2.26–2.37 Å
Na ×2 at 0.0000 0.0000 0.5000; neighbours 6 O at 2.28–2.38 Å
Na ×4 at 0.5000 0.2448 0.5000; neighbours 6 O at 2.21–2.58 Å
Na ×2 at 0.5000 0.0000 0.5000; neighbours 6 O at 2.23–2.84 Å
Na ×4 at 0.5000 0.1249 0.0000; neighbours 6 O at 2.31–2.40 Å
Fe ×4 at 0.7487 0.0000 0.9694; neighbours 6 O at 1.77–2.02 Å
Fe ×4 at 0.5000 0.3753 0.0000; neighbours 6 O at 1.77–2.03 Å
O ×8 at 0.8799 0.1088 0.1793; neighbours 2 Fe at 1.89–2.02 Å, 4 Na at 2.26–2.58 Å
O ×4 at 0.8905 0.0000 0.8070; neighbours 3 Fe at 2.01–2.03 Å, 3 Na at 2.38–2.42 Å
O ×4 at 0.6626 0.0000 0.1892; neighbours 1 Fe at 1.77 Å, 5 Na at 2.22–2.84 Å
O ×8 at 0.5969 0.7207 0.2163; neighbours 1 Fe at 1.77 Å, 5 Na at 2.21–2.72 Å
O ×8 at 0.6517 0.8961 0.7711; neighbours 1 Fe at 1.80 Å, 5 Na at 2.23–2.53 Å
Volume 88.1 Å³ per formula unit, formation energy −290 kcal/mol

### BTeO3
Space group Cm (No. 8), 10 atoms in the conventional cell
Cell: a = 6.288 Å, b = 6.230 Å, c = 3.130 Å, β = 94.12 °
B ×2 at 0.3912 0.5000 0.7880; neighbours 3 O at 1.36–1.39 Å
Te ×2 at 0.4122 0.0000 0.8036; neighbours 3 O at 1.92–2.06 Å
O ×4 at 0.9947 0.1850 0.7000; neighbours 1 B at 1.36 Å, 1 Te at 2.06 Å
O ×2 at 0.7067 0.0000 0.0080; neighbours 1 B at 1.39 Å, 1 Te at 1.92 Å
Volume 61.2 Å³ per formula unit, formation energy −187 kcal/mol